# Crystal structures (computed, from a machine-learned potential, ±3 kJ/mol per atom)

### Ce2Nd2O7
Space group Pmma (No. 51), 22 atoms in the conventional cell
Cell: a = 7.775 Å, b = 3.771 Å, c = 11.019 Å
Ce ×2; neighbours 8 O at 2.28–2.60 Å
Ce ×2; neighbours 8 O at 2.31–2.43 Å
Nd ×2; neighbours 6 O at 2.34–2.37 Å
Nd ×2; neighbours 6 O at 2.25–2.37 Å
O ×2; neighbours 2 Nd at 2.34 Å, 2 Ce at 2.39 Å
O ×4; neighbours 3 Nd at 2.29–2.37 Å, 1 Ce at 2.60 Å
O ×2; neighbours 4 Ce at 2.28–2.43 Å
O ×4; neighbours 3 Ce at 2.31–2.33 Å, 1 Nd at 2.37 Å
O ×2; neighbours 2 Nd at 2.25 Å, 2 Ce at 2.33 Å
Volume 161.6 Å³ per formula unit, formation energy -3938 kJ/mol

---

### Na4ZrC8O19
Space group C222_1 (No. 20), 128 atoms in the conventional cell
Cell: a = 7.804 Å, b = 18.368 Å, c = 11.674 Å
Na ×8; neighbours 7 O at 2.25–2.85 Å
Na ×4; neighbours 8 O at 2.41–2.80 Å
Na ×4; neighbours 6 O at 2.24–2.63 Å
Zr ×4; neighbours 8 O at 2.17–2.24 Å
C ×8; neighbours 2 O at 1.22–1.29 Å, 1 C at 1.54 Å
C ×8; neighbours 2 O at 1.24–1.27 Å, 1 C at 1.53 Å
C ×8; neighbours 2 O at 1.22–1.30 Å, 1 C at 1.54 Å
C ×8; neighbours 2 O at 1.22–1.29 Å, 1 C at 1.53 Å
O ×8; neighbours 1 C at 1.29 Å, 1 Zr at 2.17 Å, 1 Na at 2.24 Å
O ×8; neighbours 1 C at 1.27 Å, 1 Zr at 2.21 Å, 1 Na at 2.71 Å
O ×8; neighbours 1 C at 1.30 Å, 1 Zr at 2.17 Å, 1 Na at 2.52 Å
O ×8; neighbours 1 C at 1.29 Å, 1 Zr at 2.24 Å, 2 Na at 2.25–2.58 Å
O ×8; neighbours 1 C at 1.22 Å, 1 Na at 2.41 Å
O ×8; neighbours 1 C at 1.24 Å, 3 Na at 2.42–2.80 Å
O ×8; neighbours 1 C at 1.22 Å, 1 Na at 2.53 Å
O ×8; neighbours 1 C at 1.22 Å, 1 Na at 2.25 Å
O ×4; neighbours 2 O at 1.27 Å, 2 Na at 2.85 Å
O ×8; neighbours 1 O at 1.27 Å, 2 Na at 2.55–2.63 Å
Volume 418.4 Å³ per formula unit, formation energy -4682 kJ/mol

---

### Li2VP2O7
Space group P2_1/c (No. 14), 96 atoms in the conventional cell
Cell: a = 10.976 Å, b = 9.686 Å, c = 9.770 Å, β = 102.79 °
Li ×4; neighbours 5 O at 1.89–2.30 Å
Li ×4; neighbours 4 O at 1.87–2.03 Å
Li ×4; neighbours 4 O at 1.88–2.08 Å
Li ×4; neighbours 5 O at 1.94–2.41 Å
V ×4; neighbours 6 O at 2.12–2.17 Å
V ×4; neighbours 6 O at 2.09–2.43 Å
P ×4; neighbours 4 O at 1.50–1.60 Å
P ×4; neighbours 4 O at 1.50–1.61 Å
P ×4; neighbours 4 O at 1.51–1.60 Å
P ×4; neighbours 4 O at 1.51–1.61 Å
O ×4; neighbours 1 P at 1.50 Å, 2 Li at 1.87–1.89 Å
O ×4; neighbours 1 P at 1.51 Å, 1 Li at 1.95 Å, 1 V at 2.13 Å
O ×4; neighbours 1 P at 1.52 Å, 2 V at 2.12–2.17 Å
O ×4; neighbours 1 P at 1.51 Å, 1 Li at 2.03 Å, 1 V at 2.09 Å
O ×4; neighbours 2 P at 1.60 Å
O ×4; neighbours 1 P at 1.51 Å, 1 Li at 1.94 Å, 1 V at 2.14 Å
O ×4; neighbours 1 P at 1.54 Å, 2 Li at 1.93–2.41 Å, 1 V at 2.13 Å
O ×4; neighbours 1 P at 1.50 Å, 2 Li at 1.88–1.94 Å
O ×4; neighbours 2 P at 1.60 Å
O ×4; neighbours 1 P at 1.51 Å, 2 Li at 1.95–2.08 Å, 1 V at 2.43 Å
O ×4; neighbours 1 P at 1.54 Å, 2 V at 2.16–2.19 Å, 1 Li at 2.26 Å
O ×4; neighbours 1 P at 1.51 Å, 2 Li at 1.94–2.30 Å, 1 V at 2.12 Å
O ×4; neighbours 1 P at 1.53 Å, 2 Li at 1.95–2.03 Å, 1 V at 2.19 Å
O ×4; neighbours 1 P at 1.53 Å, 2 Li at 1.95–2.15 Å, 1 V at 2.17 Å
Volume 126.6 Å³ per formula unit, formation energy -2988 kJ/mol